# Mg3Pt polymorphs (calculated, machine-learned potential, ±7 meV/atom)

1) P6_3cm, 74.5 Å³ per formula unit, relative energy 0 meV/atom; a = 7.886 Å, c = 8.298 Å
   Mg (0.000, 0.000, 0.322): 3 Pt at 2.64 Å, 9 Mg at 2.97–3.12 Å
   Mg (0.333, 0.667, 0.215): 3 Pt at 2.67 Å, 9 Mg at 3.04–3.43 Å
   Mg (0.283, 0.283, 0.086): 4 Pt at 2.75–3.38 Å, 8 Mg at 2.94–3.12 Å
   Mg (0.375, 0.375, 0.429): 4 Pt at 2.75–3.13 Å, 9 Mg at 2.94–3.43 Å
   Pt (0.328, 0.328, 0.757): 11 Mg at 2.64–3.38 Å

2) P6_3/mmc, 74.8 Å³ per formula unit, relative energy 18 meV/atom; a = 4.570 Å, c = 8.277 Å
   Mg (0.667, 0.333, 0.423): 4 Pt at 2.71–3.00 Å, 7 Mg at 2.86–3.00 Å
   Mg (0.000, 0.000, 0.750): 3 Pt at 2.64 Å, 6 Mg at 3.00 Å
   Pt (0.667, 0.333, 0.750): 11 Mg at 2.64–3.00 Å

* * *

# Mg4L23Pt7 (P6_3mc), L = La, Pr, Nd and Sm (±1.2 kcal/mol per atom)

| compound | a (Å) | c (Å) | volume per formula unit (Å³) | L–Pt distance (Å) | formation energy (kcal/mol) |
| --- | --- | --- | --- | --- | --- |
| Mg4La23Pt7 | 10.273 | 23.136 | 1057.2 | 2.94 | -393 |
| Mg4Pr23Pt7 | 10.047 | 22.619 | 988.7 | 2.89 | -415 |
| Mg4Nd23Pt7 | 9.995 | 22.493 | 973.1 | 2.87 | -423 |
| Mg4Sm23Pt7 | 9.917 | 22.321 | 950.5 | 2.86 | -435 |

* * *

# MgPt2 polymorphs (±1.9 kJ/mol)

A) C2/m, 45.5 Å³ per formula unit, relative energy 2.0 kJ/mol; a = 10.126 Å, b = 2.793 Å, c = 6.709 Å, β = 106.5 °
   Mg (0.031, 0.500, 0.796): 9 Pt at 2.71–2.78 Å, 3 Mg at 2.79–2.98 Å
   Pt (0.139, 0.000, 0.520): 4 Mg at 2.71–2.78 Å, 8 Pt at 2.73–2.85 Å
   Pt (0.188, 0.000, 0.132): 5 Mg at 2.75–2.78 Å, 7 Pt at 2.78–2.85 Å

B) P-62m, 45.5 Å³ per formula unit, relative energy 0.0 kJ/mol; a = 4.830 Å, c = 4.499 Å
   Mg (0.333, 0.667, 0.000): 9 Pt at 2.77–2.79 Å, 3 Mg at 2.79 Å
   Pt (0.000, 0.000, 0.000): 6 Pt at 2.77 Å, 6 Mg at 2.79 Å
   Pt (0.000, 0.333, 0.500): 8 Pt at 2.77–2.79 Å, 4 Mg at 2.77 Å

* * *

# Crystal structures (±5 kJ/mol per atom)

MgPt3
Space group Pm-3m (No. 221), 4 atoms in the conventional cell
Cell: a = 3.900 Å
Mg ×1 at 0.0000 0.0000 0.0000; neighbours 12 Pt at 2.76 Å
Pt ×3 at 0.0000 0.5000 0.5000; neighbours 8 Pt at 2.76 Å, 4 Mg at 2.76 Å
Volume 59.3 Å³ per formula unit, formation energy -211 kJ/mol
Same arrangement of atoms: Co3Ni, Ag3Cd, Gd3Dy, Y3Bi

Ca2CoNiSi4O12
Space group C2 (No. 5), 40 atoms in the conventional cell
Cell: a = 9.742 Å, b = 8.879 Å, c = 5.221 Å, β = 105.56 °
Ca ×2 at 0.0000 0.7004 0.0000; neighbours 8 O at 2.33–2.70 Å
Ca ×2 at 0.0000 0.2998 0.5000; neighbours 8 O at 2.33–2.69 Å
Co ×2 at 0.0000 0.0914 0.0000; neighbours 6 O at 2.06–2.12 Å
Si ×4 at 0.7866 0.4070 0.9774; neighbours 4 O at 1.58–1.68 Å
Si ×4 at 0.2128 0.5933 0.5209; neighbours 4 O at 1.59–1.68 Å
Ni ×2 at 0.0000 0.9086 0.5000; neighbours 6 O at 2.05–2.10 Å
O ×4 at 0.8599 0.2498 0.0710; neighbours 1 Si at 1.58 Å, 1 Co at 2.06 Å, 1 Ca at 2.33 Å
O ×4 at 0.1390 0.7507 0.4290; neighbours 1 Si at 1.59 Å, 1 Ni at 2.05 Å, 1 Ca at 2.33 Å
O ×4 at 0.6161 0.4116 0.8910; neighbours 1 Si at 1.60 Å, 1 Ni at 2.05 Å, 1 Co at 2.12 Å, 1 Ca at 2.34 Å
O ×4 at 0.3832 0.5871 0.6022; neighbours 1 Si at 1.60 Å, 1 Co at 2.08 Å, 1 Ni at 2.10 Å, 1 Ca at 2.34 Å
O ×4 at 0.8522 0.4805 0.7424; neighbours 2 Si at 1.66–1.68 Å, 2 Ca at 2.58–2.69 Å
O ×4 at 0.1495 0.5197 0.7588; neighbours 2 Si at 1.66–1.68 Å, 2 Ca at 2.59–2.70 Å
Volume 217.5 Å³ per formula unit, formation energy -5666 kJ/mol

Ce2SeF4
Space group R-3m (No. 166), 21 atoms in the conventional cell
Cell: a = 4.117 Å, c = 22.914 Å
Ce ×6 at 0.0000 0.0000 0.7568; neighbours 7 F at 2.38–2.63 Å, 3 Se at 3.15 Å
Se ×3 at 0.0000 0.0000 0.0000; neighbours 6 Ce at 3.15 Å
F ×6 at 0.0000 0.0000 0.8612; neighbours 4 Ce at 2.39–2.63 Å
F ×6 at 0.6667 0.3333 0.9018; neighbours 3 Ce at 2.38 Å
Volume 112.1 Å³ per formula unit, formation energy -2656 kJ/mol

KCa12Si4S2O26F
Space group R-3m (No. 166), 138 atoms in the conventional cell
Cell: a = 7.159 Å, c = 40.884 Å
K ×3 at 0.6667 0.3333 0.3333; neighbours 12 O at 2.90–3.34 Å
Ca ×18 at 0.1757 0.3514 0.2687; neighbours 7 O at 2.34–2.58 Å
Ca ×18 at 0.1788 0.3576 0.1330; neighbours 6 O at 2.26–2.57 Å, 1 F at 2.36 Å
Si ×6 at 0.0000 0.0000 0.2040; neighbours 4 O at 1.63–1.66 Å
Si ×6 at 0.6667 0.3333 0.2509; neighbours 4 O at 1.62–1.65 Å
S ×6 at 0.0000 0.0000 0.3235; neighbours 4 O at 1.47 Å
O ×6 at 0.0000 0.0000 0.1228; neighbours 1 Si at 1.65 Å, 3 Ca at 2.26 Å
O ×18 at 0.2231 0.1116 0.3111; neighbours 1 S at 1.47 Å, 2 Ca at 2.58 Å, 1 K at 2.90 Å
O ×18 at 0.9178 0.4589 0.1415; neighbours 1 Si at 1.63 Å, 3 Ca at 2.34–2.50 Å
O ×6 at 0.3333 0.6667 0.0985; neighbours 6 Ca at 2.38–2.39 Å
O ×18 at 0.5404 0.4596 0.2611; neighbours 1 Si at 1.62 Å, 3 Ca at 2.34–2.57 Å, 1 K at 3.34 Å
O ×6 at 0.3333 0.6667 0.3069; neighbours 1 S at 1.48 Å, 3 Ca at 2.50 Å
O ×6 at 0.0000 0.0000 0.2445; neighbours 1 Si at 1.66 Å, 3 Ca at 2.39 Å
F ×3 at 0.3333 0.6667 0.1667; neighbours 6 Ca at 2.36 Å
Volume 604.9 Å³ per formula unit, formation energy -14127 kJ/mol

Ba10MgAs6Cl2O24
Space group P1 (No. 1), 43 atoms in the conventional cell
Cell: a = 7.968 Å, b = 10.385 Å, c = 10.645 Å, α = 118.06 °, β = 95.53 °, γ = 91.01 °
Ba ×1 at 0.4682 0.6759 0.3386; neighbours 9 O at 2.64–3.56 Å
Ba ×1 at 0.5101 0.3304 0.6714; neighbours 9 O at 2.61–3.55 Å
Ba ×1 at 0.1782 0.0049 0.2440; neighbours 7 O at 2.58–3.52 Å, 1 Cl at 3.04 Å
Ba ×1 at 0.0113 0.3124 0.6540; neighbours 8 O at 2.68–2.99 Å
Ba ×1 at 0.2848 0.7158 0.7170; neighbours 7 O at 2.68–3.18 Å, 2 Cl at 3.23–3.54 Å
Ba ×1 at 0.2645 0.2324 0.9887; neighbours 6 O at 2.48–3.09 Å, 2 Cl at 3.10–3.20 Å
Ba ×1 at 0.6368 0.7796 0.0516; neighbours 7 O at 2.50–3.45 Å, 1 Cl at 2.98 Å
Ba ×1 at 0.7610 0.9828 0.7402; neighbours 7 O at 2.62–3.21 Å, 2 Cl at 3.17–3.25 Å
Ba ×1 at 0.9733 0.7019 0.3247; neighbours 7 O at 2.61–2.95 Å
Ba ×1 at 0.7379 0.2828 0.2669; neighbours 7 O at 2.63–3.52 Å, 1 Cl at 3.17 Å
Mg ×1 at 0.9591 0.6552 0.9308; neighbours 3 O at 1.88–2.01 Å
As ×1 at 0.2541 0.9685 0.5969; neighbours 4 O at 1.68–1.70 Å
As ×1 at 0.7819 0.5971 0.6325; neighbours 4 O at 1.68–1.72 Å
As ×1 at 0.7850 0.3690 0.9581; neighbours 4 O at 1.68–1.72 Å
As ×1 at 0.2453 0.3992 0.3676; neighbours 4 O at 1.68–1.70 Å
As ×1 at 0.7198 0.0454 0.4137; neighbours 4 O at 1.67–1.70 Å
As ×1 at 0.2565 0.6056 0.0012; neighbours 3 O at 1.72–1.75 Å
Cl ×1 at 0.0533 0.9456 0.9416; neighbours 4 Ba at 3.04–3.23 Å
Cl ×1 at 0.5334 0.0217 0.9921; neighbours 5 Ba at 2.98–3.54 Å
O ×1 at 0.9747 0.6114 0.7274; neighbours 1 As at 1.72 Å, 1 Mg at 2.01 Å, 2 Ba at 2.71–2.85 Å
O ×1 at 0.2572 0.3715 0.5129; neighbours 1 As at 1.70 Å, 4 Ba at 2.67–3.52 Å
O ×1 at 0.4248 0.3748 0.2883; neighbours 1 As at 1.69 Å, 3 Ba at 2.68–2.95 Å
O ×1 at 0.7366 0.4145 0.5468; neighbours 1 As at 1.69 Å, 3 Ba at 2.63–2.82 Å
O ×1 at 0.5522 0.0976 0.3461; neighbours 1 As at 1.67 Å, 4 Ba at 2.87–3.45 Å
O ×1 at 0.7784 0.6587 0.5120; neighbours 1 As at 1.68 Å, 4 Ba at 2.83–3.52 Å
O ×1 at 0.7069 0.8635 0.3540; neighbours 1 As at 1.68 Å, 3 Ba at 2.64–2.90 Å
O ×1 at 0.7398 0.1287 0.5950; neighbours 1 As at 1.69 Å, 3 Ba at 2.62–2.69 Å
O ×1 at 0.2121 0.5793 0.4306; neighbours 1 As at 1.70 Å, 3 Ba at 2.68–2.74 Å
O ×1 at 0.9454 0.7828 0.1256; neighbours 1 Mg at 1.88 Å, 3 Ba at 2.50–2.65 Å
O ×1 at 0.8960 0.1089 0.3764; neighbours 1 As at 1.70 Å, 3 Ba at 2.73–2.83 Å
O ×1 at 0.2426 0.8995 0.4181; neighbours 1 As at 1.68 Å, 3 Ba at 2.58–2.82 Å
O ×1 at 0.7965 0.4836 0.8831; neighbours 1 As at 1.72 Å, 1 Mg at 2.01 Å, 3 Ba at 2.89–3.11 Å
O ×1 at 0.0827 0.8997 0.6317; neighbours 1 As at 1.68 Å, 3 Ba at 2.89–2.95 Å
O ×1 at 0.4295 0.9009 0.6405; neighbours 1 As at 1.70 Å, 3 Ba at 2.69–3.01 Å
O ×1 at 0.7862 0.4624 0.1373; neighbours 1 As at 1.68 Å, 3 Ba at 2.65–3.56 Å
O ×1 at 0.0911 0.2852 0.2434; neighbours 1 As at 1.68 Å, 3 Ba at 2.85–3.01 Å
O ×1 at 0.3533 0.7702 0.1358; neighbours 1 As at 1.73 Å, 3 Ba at 2.53–2.85 Å
O ×1 at 0.2614 0.1534 0.6836; neighbours 1 As at 1.69 Å, 3 Ba at 2.70–2.95 Å
O ×1 at 0.9487 0.2624 0.9009; neighbours 1 As at 1.69 Å, 3 Ba at 2.67–2.99 Å
O ×1 at 0.3888 0.5618 0.8673; neighbours 1 As at 1.75 Å, 3 Ba at 2.61–2.83 Å
O ×1 at 0.6060 0.2605 0.8849; neighbours 1 As at 1.68 Å, 3 Ba at 2.74–3.09 Å
O ×1 at 0.6510 0.6912 0.7543; neighbours 1 As at 1.68 Å, 4 Ba at 2.87–3.55 Å
O ×1 at 0.2987 0.5012 0.0849; neighbours 1 As at 1.72 Å, 2 Ba at 2.48–2.65 Å
Volume 771.7 Å³ per formula unit, formation energy -10833 kJ/mol

K2NiH8C2O10
Space group P2_1/c (No. 14), 46 atoms in the conventional cell
Cell: a = 6.734 Å, b = 6.105 Å, c = 12.167 Å, β = 113.60 °
K ×4 at 0.2691 0.8532 0.1832; neighbours 9 O at 2.66–3.47 Å
Ni ×2 at 0.5000 0.5000 0.0000; neighbours 6 O at 2.04–2.08 Å
H ×4 at 0.1992 0.6820 0.4249; neighbours 1 O at 0.99 Å
H ×4 at 0.0748 0.9014 0.3927; neighbours 1 O at 0.98 Å
H ×4 at 0.6901 0.6615 0.8660; neighbours 1 O at 0.99 Å
H ×4 at 0.2937 0.3031 0.5192; neighbours 1 O at 1.00 Å
C ×4 at 0.7575 0.6534 0.6798; neighbours 3 O at 1.28 Å
O ×4 at 0.7935 0.1648 0.5478; neighbours 2 H at 0.98 Å, 1 Ni at 2.08 Å, 2 K at 2.91–3.47 Å
O ×4 at 0.8374 0.5855 0.6057; neighbours 1 C at 1.29 Å, 1 K at 2.70 Å
O ×4 at 0.6037 0.7262 0.9075; neighbours 2 H at 0.99 Å, 1 Ni at 2.07 Å, 2 K at 2.80–3.05 Å
O ×4 at 0.6205 0.8123 0.6516; neighbours 1 C at 1.29 Å, 1 Ni at 2.04 Å, 2 K at 2.74 Å
O ×4 at 0.1866 0.0615 0.7175; neighbours 1 C at 1.28 Å, 2 K at 2.66–3.41 Å
Volume 229.2 Å³ per formula unit, formation energy -3215 kJ/mol

* * *

# MgPt5 polymorphs (±4 kJ/mol)

1) Amm2, 90.0 Å³ per formula unit, relative energy 8.7 kJ/mol
   Mg: 10 Pt at 2.69–2.86 Å, 2 Mg at 2.77 Å
   Pt: 12 Pt at 2.73–2.90 Å
   Pt: 8 Pt at 2.73–2.83 Å, 4 Mg at 2.75 Å
   Pt: 10 Pt at 2.74–2.77 Å, 2 Mg at 2.86 Å
   Pt: 2 Mg at 2.71 Å, 10 Pt at 2.76–2.83 Å
   Pt: 2 Mg at 2.69 Å, 10 Pt at 2.74–2.90 Å
2) P-62m, 90.3 Å³ per formula unit, relative energy 0.0 kJ/mol
   Mg: 12 Pt at 2.77–2.79 Å
   Pt: 10 Pt at 2.74–2.82 Å, 2 Mg at 2.79 Å
   Pt: 9 Pt at 2.76 Å, 3 Mg at 2.77 Å
3) Cm, 89.9 Å³ per formula unit, relative energy 0.6 kJ/mol
   Mg: 10 Pt at 2.69–2.80 Å, 2 Mg at 2.76 Å
   Pt: 10 Pt at 2.73–2.82 Å, 2 Mg at 2.79 Å
   Pt: 2 Mg at 2.69 Å, 10 Pt at 2.73–2.86 Å
   Pt: 11 Pt at 2.74–2.81 Å, 1 Mg at 2.80 Å
   Pt: 2 Mg at 2.71 Å, 10 Pt at 2.76–2.86 Å
   Pt: 9 Pt at 2.73–2.78 Å, 3 Mg at 2.76 Å

* * *

# Crystal structures (±0.05 eV per atom)

### MnPt3
Space group Pm-3m (No. 221), 4 atoms in the conventional cell
Cell: a = 3.886 Å
Mn ×1 at 0.5000 0.5000 0.5000
Pt ×3 at 0.5000 0.0000 0.0000
Volume 58.7 Å³ per formula unit, formation energy -1.79 eV per formula unit
Same arrangement of atoms: Au3Tl, Zr3In, Pm3Sm, Pt3Cd

---

### MnPt
Space group P4/mmm (No. 123), 2 atoms in the conventional cell
Cell: a = 2.877 Å, c = 3.568 Å
Mn ×1 at 0.0000 0.0000 0.0000
Pt ×1 at 0.5000 0.5000 0.5000
Volume 29.5 Å³ per formula unit, formation energy -1.17 eV per formula unit
Same arrangement of atoms: UPb, YIn, LuTl

---

### Mn3Pt
Space group P6_3/mmc (No. 194), 8 atoms in the conventional cell
Cell: a = 5.487 Å, c = 4.481 Å
Mn ×6 at 0.1693 0.3385 0.2500
Pt ×2 at 0.3333 0.6667 0.7500
Volume 58.4 Å³ per formula unit, formation energy -1.16 eV per formula unit
Same arrangement of atoms: LiAg3, Tl3Bi, Nd3Er, Zr3Ta

---

### MnRePt
Space group F-43m (No. 216), 12 atoms in the conventional cell
Cell: a = 5.941 Å
Mn ×4 at 0.2500 0.7500 0.7500
Re ×4 at 0.2500 0.2500 0.7500
Pt ×4 at 0.0000 0.5000 0.0000
Volume 52.4 Å³ per formula unit, formation energy 1.59 eV per formula unit
Same arrangement of atoms: SrCaSi, TiNiSn, VFeSb, NaBeSb

---

### Mn6RhPt
Space group P4/mmm (No. 123), 8 atoms in the conventional cell
Cell: a = 3.840 Å, c = 7.622 Å
Mn ×1 at 0.0000 0.0000 0.0000
Mn ×1 at 0.0000 0.0000 0.5000
Mn ×4 at 0.0000 0.5000 0.2536
Pt ×1 at 0.5000 0.5000 0.0000
Rh ×1 at 0.5000 0.5000 0.5000
Volume 112.4 Å³ per formula unit, formation energy -1.76 eV per formula unit
Same arrangement of atoms: Pd6PbBi, Ni6SiGe, Ni6AlGe, Ni6AlGa

---

### Mn2RhPtSb2
Space group Cm (No. 8), 12 atoms in the conventional cell
Cell: a = 8.852 Å, b = 3.244 Å, c = 8.743 Å, β = 119.47 °
Mn ×2 at 0.9459 0.0000 0.9714
Mn ×2 at 0.4634 0.5000 0.4829
Sb ×2 at 0.7528 0.0000 0.6173
Sb ×2 at 0.2518 0.5000 0.1349
Pt ×2 at 0.5560 0.0000 0.7808
Rh ×2 at 0.5290 0.0000 0.2627
Volume 109.3 Å³ per formula unit, formation energy -0.98 eV per formula unit